Eu2JTl, J = Zn, Cd and Hg, space group Fm-3m (No. 225) (computed, from a machine-learned potential, ±1.2 kcal/mol per atom)

compound,a (Å),formation energy from the elements (kcal/mol)
Eu2ZnTl,7.776,-37
Eu2CdTl,7.889,-43
Eu2HgTl,7.835,-56

G3FeO6, G = La, Nd, Sm, Eu and Gd, space group Cmc2_1 (No. 36) (±0.03 eV/atom)

{"compound": "La3FeO6", "a (Å)": "9.364", "b (Å)": "11.772", "c (Å)": "5.691", "volume per formula unit (Å³)": "156.8", "formation energy (eV/atom)": "-3.265"}
{"compound": "Nd3FeO6", "a (Å)": "9.122", "b (Å)": "11.448", "c (Å)": "5.566", "volume per formula unit (Å³)": "145.3", "formation energy (eV/atom)": "-3.283"}
{"compound": "Sm3FeO6", "a (Å)": "9.011", "b (Å)": "11.306", "c (Å)": "5.514", "volume per formula unit (Å³)": "140.4", "formation energy (eV/atom)": "-3.289"}
{"compound": "Eu3FeO6", "a (Å)": "8.973", "b (Å)": "11.265", "c (Å)": "5.495", "volume per formula unit (Å³)": "138.9", "formation energy (eV/atom)": "-3.038"}
{"compound": "Gd3FeO6", "a (Å)": "8.933", "b (Å)": "11.193", "c (Å)": "5.480", "volume per formula unit (Å³)": "137.0", "formation energy (eV/atom)": "-3.318"}

G3NbO7, G = Sm, Eu, Gd and Tb, space group C222_1 (No. 20)

| compound | a (Å) | b (Å) | c (Å) | G–O distance (Å) | energy of formation (eV/atom) |
| --- | --- | --- | --- | --- | --- |
| Sm3NbO7 | 7.498 | 10.642 | 7.582 | 2.24 | -3.597 |
| Eu3NbO7 | 7.473 | 10.606 | 7.557 | 2.23 | -3.371 |
| Gd3NbO7 | 7.510 | 10.561 | 7.508 | 2.23 | -3.614 |
| Tb3NbO7 | 7.473 | 10.506 | 7.466 | 2.22 | -3.636 |

Z3NbO7, Z = Pr, Sm, Eu and Tb, space group Cmcm (No. 63)

compound	a (Å)	b (Å)	c (Å)	Z–O distance (Å)	formation energy from the elements (eV/atom)
Pr3NbO7	10.935	7.397	7.652	2.28	-3.586
Sm3NbO7	10.733	7.330	7.567	2.24	-3.590
Eu3NbO7	10.687	7.316	7.545	2.23	-3.362
Tb3NbO7	10.583	7.254	7.477	2.21	-3.622

Z3VGeO9, Z = Pr, Nd, Sm, Eu and Gd, space group P2_1/c (No. 14)

compound: Pr3VGeO9, Nd3VGeO9, Sm3VGeO9, Eu3VGeO9, Gd3VGeO9
a (Å): 7.046, 7.011, 6.947, 6.922, 6.896
b (Å): 12.476, 12.403, 12.279, 12.236, 12.174
c (Å): 9.802, 9.751, 9.661, 9.628, 9.588
β (°): 115.7, 115.6, 115.4, 115.3, 115.3
Z–O distance (Å): 2.33, 2.31, 2.29, 2.28, 2.26
formation energy (eV/atom): -3.190, -3.195, -3.194, -3.007, -3.207

Eu5X3, X = As, Sb and Bi, space group P6_3/mcm (No. 193) (±1.2 kcal/mol per atom)

compound	a (Å)	c (Å)	volume per formula unit (Å³)	formation energy from the elements (kcal/mol)
Eu5As3	8.875	6.914	235.8	-231
Eu5Sb3	9.424	7.060	271.5	-220
Eu5Bi3	9.555	7.135	282.1	-199